## Lowest-energy products of mixtures of solids, 0 K (calculated, from a machine-learned potential)

Na2S + Np: no products of lower energy found
3 WSe2 + 4 Y = 3 W + 2 Y2Se3   -1567 ± 50 kJ/mol
ZnSe + Ca = Zn + CaSe   -268 ± 11 kJ/mol
GeF2 + Be = Ge + BeF2   -409 ± 8 kJ/mol
10 RbF + 3 Lu = 9 Rb + RbLu3F10   -108 ± 40 kJ/mol
BaBr2 + GaBr3: no products of lower energy found